Crystal structures (computed, machine-learned potential, ±0.05 eV per atom)

LiMoN2
Space group R3m (No. 160), 12 atoms in the conventional cell
Cell: a = 2.883 Å, c = 15.840 Å
Li ×3 at 0.0000 0.0000 0.5865
Mo ×3 at 0.0000 0.0000 0.4141
N ×3 at 0.6667 0.3333 0.4910
N ×3 at 0.6667 0.3333 0.3364
Volume 38.0 Å³ per formula unit, formation energy -1.90 eV per formula unit

---

KSbS2O8
Space group P2_1/c (No. 14), 48 atoms in the conventional cell
Cell: a = 10.644 Å, b = 7.123 Å, c = 8.693 Å, β = 91.65 °
K ×4 at 0.6126 0.3366 0.8140
Sb ×4 at 0.1311 0.2784 0.2950
S ×4 at 0.8809 0.3000 0.5754
S ×4 at 0.3546 0.3068 0.5668
O ×4 at 0.7679 0.1915 0.5803
O ×4 at 0.8993 0.4004 0.4332
O ×4 at 0.9937 0.1795 0.6116
O ×4 at 0.8822 0.4393 0.7118
O ×4 at 0.3666 0.4619 0.6719
O ×4 at 0.4632 0.1864 0.5650
O ×4 at 0.3171 0.3681 0.4079
O ×4 at 0.2413 0.1838 0.6124
Volume 164.7 Å³ per formula unit, formation energy -20.52 eV per formula unit

---

Crystal structures (±5 kJ/mol per atom)

### Li4Ni7P6O24
Space group Cm (No. 8), 82 atoms in the conventional cell
Cell: a = 10.144 Å, b = 13.742 Å, c = 6.455 Å, β = 106.57 °
Li ×4 at 0.4588 0.1100 0.5091; neighbours 4 O at 2.01–2.19 Å
Li ×2 at 0.0209 0.0000 0.5048; neighbours 4 O at 2.16–2.22 Å
Li ×2 at 0.6455 0.0000 0.3240; neighbours 3 O at 1.91–2.08 Å
Ni ×4 at 0.8124 0.1805 0.1864; neighbours 6 O at 2.01–2.15 Å
Ni ×4 at 0.6755 0.3176 0.8130; neighbours 6 O at 2.00–2.19 Å
Ni ×2 at 0.9968 0.0000 0.0027; neighbours 6 O at 1.96–2.06 Å
Ni ×4 at 0.4923 0.1775 0.9981; neighbours 6 O at 1.96–2.27 Å
P ×2 at 0.6612 0.0000 0.9122; neighbours 4 O at 1.49–1.58 Å
P ×4 at 0.5896 0.6860 0.3034; neighbours 4 O at 1.50–1.57 Å
P ×4 at 0.3957 0.6810 0.6963; neighbours 4 O at 1.51–1.57 Å
P ×2 at 0.3268 0.0000 0.0803; neighbours 4 O at 1.50–1.56 Å
O ×2 at 0.7967 0.0000 0.8636; neighbours 1 P at 1.49 Å, 1 Ni at 1.97 Å
O ×4 at 0.4889 0.2265 0.2953; neighbours 1 P at 1.57 Å, 2 Ni at 2.04–2.15 Å, 1 Li at 2.19 Å
O ×2 at 0.5407 0.0000 0.7119; neighbours 1 P at 1.50 Å, 2 Li at 2.02 Å
O ×4 at 0.3326 0.9089 0.9399; neighbours 1 P at 1.56 Å, 2 Ni at 1.96–2.01 Å
O ×4 at 0.4872 0.5994 0.2358; neighbours 1 P at 1.56 Å, 2 Ni at 2.04 Å, 1 Li at 2.16 Å
O ×4 at 0.6532 0.0881 0.0651; neighbours 1 P at 1.58 Å, 2 Ni at 1.99–2.03 Å, 1 Li at 2.08 Å
O ×4 at 0.5045 0.4013 0.7686; neighbours 1 P at 1.56 Å, 2 Ni at 2.03–2.05 Å, 1 Li at 2.22 Å
O ×4 at 0.1925 0.8380 0.5151; neighbours 1 P at 1.50 Å, 1 Ni at 2.00 Å
O ×4 at 0.7958 0.8472 0.4836; neighbours 1 P at 1.51 Å, 1 Ni at 2.01 Å
O ×4 at 0.4904 0.2283 0.6998; neighbours 1 P at 1.57 Å, 1 Li at 2.01 Å, 2 Ni at 2.04–2.19 Å
O ×4 at 0.6588 0.7153 0.1250; neighbours 1 P at 1.56 Å, 3 Ni at 2.07–2.21 Å
O ×4 at 0.3248 0.2901 0.8725; neighbours 1 P at 1.56 Å, 3 Ni at 2.07–2.27 Å
O ×2 at 0.1958 0.0000 0.1443; neighbours 1 P at 1.50 Å, 1 Ni at 1.96 Å
O ×2 at 0.4514 0.0000 0.2811; neighbours 1 P at 1.53 Å, 3 Li at 1.91–2.10 Å
Volume 431.2 Å³ per formula unit, formation energy -8573 kJ/mol

---

### Pr3Ru4Ge13
Space group Pm-3n (No. 223), 40 atoms in the conventional cell
Cell: a = 9.028 Å
Pr ×6 at 0.0000 0.5000 0.7500; neighbours 4 Ru at 3.19 Å, 12 Ge at 3.20 Å, 2 Pr at 4.51 Å
Ge ×2 at 0.5000 0.5000 0.5000
Ge ×24 at 0.7957 0.3533 0.5000; neighbours 2 Ru at 2.48 Å, 1 Ge at 2.65 Å, 3 Pr at 3.20 Å
Ru ×8 at 0.7500 0.2500 0.7500; neighbours 6 Ge at 2.48 Å, 3 Pr at 3.19 Å
Volume 368.0 Å³ per formula unit, formation energy -926 kJ/mol
Same arrangement of atoms: Ho3Rh4Ge13, Tm3Co4Ge13, Nd3Ir4Ge13, Gd3Ir4Ge13